Relaxed crystal structures (calculated, from a machine-learned potential, ±0.03 eV/atom)

Na7Mg2Sc2P5SO24
Space group P1 (No. 1), 123 atoms in the conventional cell
Cell: a = 8.906 Å, b = 8.916 Å, c = 21.456 Å, α = 90.25 °, β = 90.08 °, γ = 119.95 °
Na: neighbours 6 to 10 O at 2.32–3.04 Å
Mg: neighbours 6 O at 2.00–2.21 Å
Sc: neighbours 6 O at 1.96–2.26 Å
P: neighbours 4 O at 1.51–1.57 Å
S: neighbours 4 O at 1.45–1.49 Å
O: neighbours 0 to 1 S at 1.45–1.49 Å, 0 to 1 Sc at 1.96–2.26 Å, 1 to 3 Na at 2.32–3.04 Å, 0 to 1 P at 1.51–1.57 Å, 0 to 1 Mg at 2.00–2.21 Å
Volume 492.1 Å³ per formula unit, formation energy −2.778 eV/atom

---

Na2MgScPS2O12
Space group Cc (No. 9), 228 atoms in the conventional cell
Cell: a = 15.100 Å, b = 8.769 Å, c = 21.892 Å, β = 90.28 °
Na ×4; neighbours 7 O at 2.28–2.69 Å
Na ×4; neighbours 8 O at 2.35–2.84 Å
Na ×4; neighbours 8 O at 2.35–2.93 Å
Na ×4; neighbours 6 O at 2.31–2.63 Å
Na ×4; neighbours 6 O at 2.36–2.58 Å
Na ×4; neighbours 6 O at 2.37–2.68 Å
Mg ×4; neighbours 6 O at 2.01–2.21 Å
Mg ×4; neighbours 6 O at 1.99–2.17 Å
Mg ×4; neighbours 6 O at 2.00–2.17 Å
Sc ×4; neighbours 6 O at 1.99–2.15 Å
Sc ×4; neighbours 6 O at 1.96–2.14 Å
Sc ×4; neighbours 6 O at 1.95–2.20 Å
P ×4; neighbours 4 O at 1.51–1.56 Å
P ×4; neighbours 4 O at 1.51–1.56 Å
P ×4; neighbours 4 O at 1.51–1.56 Å
S ×4; neighbours 4 O at 1.45–1.47 Å
S ×4; neighbours 4 O at 1.44–1.49 Å
S ×4; neighbours 4 O at 1.45–1.49 Å
S ×4; neighbours 4 O at 1.46–1.48 Å
S ×4; neighbours 4 O at 1.45–1.48 Å
S ×4; neighbours 4 O at 1.44–1.49 Å
O ×4; neighbours 1 P at 1.52 Å, 1 Mg at 2.06 Å, 1 Na at 2.35 Å
O ×4; neighbours 1 S at 1.45 Å, 1 Mg at 2.02 Å
O ×4; neighbours 1 S at 1.44 Å, 1 Mg at 2.01 Å
O ×4; neighbours 1 P at 1.56 Å, 1 Sc at 1.99 Å, 2 Na at 2.69–2.71 Å
O ×4; neighbours 1 S at 1.47 Å, 1 Sc at 2.07 Å
O ×4; neighbours 1 S at 1.47 Å, 1 Sc at 2.07 Å
O ×4; neighbours 1 S at 1.45 Å, 1 Mg at 2.06 Å
O ×4; neighbours 1 S at 1.46 Å, 1 Mg at 2.07 Å, 1 Na at 2.72 Å
O ×4; neighbours 1 P at 1.51 Å, 1 Mg at 1.99 Å, 1 Na at 2.28 Å
O ×4; neighbours 1 S at 1.48 Å, 1 Sc at 2.06 Å, 1 Na at 2.84 Å
O ×4; neighbours 1 P at 1.53 Å, 1 Sc at 1.96 Å
O ×4; neighbours 1 S at 1.48 Å, 1 Sc at 2.14 Å, 1 Na at 2.53 Å
O ×4; neighbours 1 S at 1.45 Å, 1 Mg at 2.09 Å, 1 Na at 2.93 Å
O ×4; neighbours 1 S at 1.44 Å, 1 Mg at 2.00 Å
O ×4; neighbours 1 P at 1.52 Å, 1 Mg at 2.02 Å, 1 Na at 2.35 Å
O ×4; neighbours 1 S at 1.48 Å, 1 Sc at 2.14 Å, 1 Na at 2.59 Å
O ×4; neighbours 1 P at 1.56 Å, 1 Sc at 1.95 Å, 1 Na at 2.62 Å
O ×4; neighbours 1 S at 1.46 Å, 1 Sc at 2.08 Å
O ×4; neighbours 1 S at 1.47 Å, 1 Mg at 2.21 Å, 2 Na at 2.35–2.43 Å
O ×4; neighbours 1 P at 1.51 Å, 1 Mg at 2.01 Å, 1 Na at 2.31 Å
O ×4; neighbours 1 S at 1.47 Å, 1 Mg at 2.10 Å, 2 Na at 2.46–2.50 Å
O ×4; neighbours 1 S at 1.49 Å, 1 Sc at 2.15 Å, 2 Na at 2.45–2.63 Å
O ×4; neighbours 1 S at 1.47 Å, 1 Sc at 2.12 Å, 1 Na at 2.61 Å
O ×4; neighbours 1 P at 1.56 Å, 1 Sc at 2.04 Å, 2 Na at 2.40–2.42 Å
O ×4; neighbours 1 P at 1.51 Å, 1 Mg at 2.00 Å, 1 Na at 2.37 Å
O ×4; neighbours 1 S at 1.47 Å, 1 Mg at 2.15 Å, 2 Na at 2.36–2.46 Å
O ×4; neighbours 1 S at 1.47 Å, 1 Mg at 2.17 Å, 2 Na at 2.38–2.47 Å
O ×4; neighbours 1 S at 1.47 Å, 1 Sc at 2.09 Å, 1 Na at 2.58 Å
O ×4; neighbours 1 S at 1.49 Å, 1 Sc at 2.14 Å, 2 Na at 2.48–2.52 Å
O ×4; neighbours 1 P at 1.55 Å, 1 Sc at 2.09 Å, 2 Na at 2.36–2.43 Å
O ×4; neighbours 1 S at 1.45 Å, 1 Mg at 2.12 Å, 1 Na at 2.37 Å
O ×4; neighbours 1 P at 1.53 Å, 1 Mg at 2.04 Å, 2 Na at 2.35–2.40 Å
O ×4; neighbours 1 S at 1.47 Å, 1 Mg at 2.17 Å, 2 Na at 2.44–2.51 Å
O ×4; neighbours 1 P at 1.56 Å, 1 Sc at 2.04 Å, 2 Na at 2.35–2.68 Å
O ×4; neighbours 1 S at 1.47 Å, 1 Sc at 2.09 Å, 1 Na at 2.46 Å
O ×4; neighbours 1 S at 1.49 Å, 1 Sc at 2.20 Å, 2 Na at 2.45–2.47 Å
Volume 241.6 Å³ per formula unit, formation energy −2.494 eV/atom

---

Na3Mg2Sc2PS5O24
Space group P1 (No. 1), 111 atoms in the conventional cell
Cell: a = 8.674 Å, b = 8.679 Å, c = 21.970 Å, α = 89.88 °, β = 89.90 °, γ = 60.11 °
Na: neighbours 6 to 8 O at 2.28–3.00 Å
Mg: neighbours 6 O at 1.96–2.16 Å
Sc: neighbours 6 O at 1.94–2.18 Å
P: neighbours 4 O at 1.50–1.56 Å
S: neighbours 4 O at 1.44–1.49 Å
O: neighbours 0 to 1 S at 1.44–1.49 Å, 0 to 1 Sc at 1.94–2.18 Å, 0 to 2 Na at 2.28–3.00 Å, 0 to 1 P at 1.50–1.56 Å, 0 to 1 Mg at 1.96–2.16 Å
Volume 478.0 Å³ per formula unit, formation energy −2.397 eV/atom

---

Na7Mg3SnP5SO24
Space group P1 (No. 1), 123 atoms in the conventional cell
Cell: a = 8.846 Å, b = 8.852 Å, c = 21.410 Å, α = 90.34 °, β = 90.21 °, γ = 119.90 °
Na: neighbours 6 to 9 O at 2.28–3.05 Å
Mg: neighbours 6 O at 1.96–2.43 Å
Sn: neighbours 6 O at 1.97–2.09 Å
P: neighbours 4 O at 1.50–1.59 Å
S: neighbours 4 O at 1.44–1.51 Å
O: neighbours 0 to 1 P at 1.50–1.59 Å, 0 to 1 Mg at 1.96–2.43 Å, 0 to 3 Na at 2.28–3.05 Å, 0 to 1 S at 1.44–1.51 Å, 0 to 1 Sn at 1.97–2.09 Å
Volume 484.4 Å³ per formula unit, formation energy −2.567 eV/atom

---

Na5Mg3SnP3S3O24
Space group P1 (No. 1), 117 atoms in the conventional cell
Cell: a = 8.741 Å, b = 8.745 Å, c = 21.645 Å, α = 90.02 °, β = 90.07 °, γ = 119.98 °
Na: neighbours 6 to 9 O at 2.24–3.02 Å
Mg: neighbours 6 O at 1.91–2.27 Å
Sn: neighbours 6 O at 1.96–2.13 Å
P: neighbours 4 O at 1.49–1.59 Å
S: neighbours 4 O at 1.44–1.51 Å
O: neighbours 0 to 1 S at 1.44–1.51 Å, 0 to 1 Mg at 1.91–2.27 Å, 0 to 3 Na at 2.24–3.02 Å, 0 to 1 P at 1.49–1.59 Å, 0 to 1 Sn at 1.96–2.13 Å
Volume 477.7 Å³ per formula unit, formation energy −2.368 eV/atom

---

Na2MgSnP2SO12
Space group Cc (No. 9), 76 atoms in the conventional cell
Cell: a = 15.008 Å, b = 8.746 Å, c = 8.833 Å, β = 125.05 °
Na ×4; neighbours 8 O at 2.32–2.98 Å
Na ×4; neighbours 6 O at 2.26–2.59 Å
Mg ×4; neighbours 6 O at 1.97–2.17 Å
Sn ×4; neighbours 6 O at 1.96–2.10 Å
P ×4; neighbours 4 O at 1.49–1.58 Å
P ×4; neighbours 4 O at 1.50–1.57 Å
S ×4; neighbours 4 O at 1.43–1.49 Å
O ×4; neighbours 1 P at 1.49 Å, 1 Mg at 1.97 Å, 1 Na at 2.98 Å
O ×4; neighbours 1 S at 1.43 Å, 1 Mg at 2.02 Å
O ×4; neighbours 1 P at 1.50 Å, 1 Mg at 2.01 Å, 1 Na at 2.32 Å
O ×4; neighbours 1 P at 1.58 Å, 1 Sn at 2.00 Å, 2 Na at 2.54–2.78 Å
O ×4; neighbours 1 P at 1.55 Å, 1 Sn at 1.96 Å
O ×4; neighbours 1 S at 1.49 Å, 1 Sn at 2.09 Å
O ×4; neighbours 1 P at 1.49 Å, 1 Mg at 2.01 Å, 1 Na at 2.26 Å
O ×4; neighbours 1 P at 1.51 Å, 1 Mg at 2.09 Å, 2 Na at 2.33–2.37 Å
O ×4; neighbours 1 S at 1.46 Å, 1 Mg at 2.17 Å, 2 Na at 2.37–2.54 Å
O ×4; neighbours 1 P at 1.57 Å, 1 Sn at 2.02 Å, 2 Na at 2.39–2.59 Å
O ×4; neighbours 1 S at 1.49 Å, 1 Sn at 2.10 Å, 1 Na at 2.42 Å
O ×4; neighbours 1 P at 1.57 Å, 1 Sn at 2.03 Å, 2 Na at 2.38–2.48 Å
Volume 237.3 Å³ per formula unit, formation energy −2.354 eV/atom

---

Na3Mg8Ta4P3S15O72
Space group P1 (No. 1), 105 atoms in the conventional cell
Cell: a = 8.534 Å, b = 8.535 Å, c = 22.036 Å, α = 90.18 °, β = 90.08 °, γ = 119.96 °
Na: neighbours 6 O at 2.34–2.61 Å
Mg: neighbours 6 O at 1.94–2.11 Å
Ta: neighbours 6 O at 1.88–2.03 Å
P: neighbours 4 O at 1.48–1.59 Å
S: neighbours 4 O at 1.43–1.56 Å
O: neighbours 0 to 1 S at 1.43–1.56 Å, 0 to 1 Mg at 1.94–2.11 Å, 0 to 1 Ta at 1.88–2.03 Å, 0 to 1 P at 1.48–1.59 Å, 0 to 1 Na at 2.34–2.61 Å
Volume 1390.5 Å³ per formula unit, formation energy −2.205 eV/atom

---

Na6Mg5TaP3S6O36
Space group Cc (No. 9), 228 atoms in the conventional cell
Cell: a = 15.044 Å, b = 8.699 Å, c = 21.894 Å, β = 90.39 °
Na ×4; neighbours 7 O at 2.35–2.64 Å
Na ×4; neighbours 7 O at 2.23–3.00 Å
Na ×4; neighbours 7 O at 2.29–2.88 Å
Na ×4; neighbours 6 O at 2.31–2.54 Å
Na ×4; neighbours 6 O at 2.29–2.71 Å
Na ×4; neighbours 5 O at 2.29–2.63 Å
Mg ×4; neighbours 6 O at 1.92–2.32 Å
Mg ×4; neighbours 6 O at 1.95–2.29 Å
Mg ×4; neighbours 6 O at 1.97–2.12 Å
Mg ×4; neighbours 6 O at 2.04–2.12 Å
Mg ×4; neighbours 6 O at 1.96–2.16 Å
Ta ×4; neighbours 6 O at 1.89–2.06 Å
P ×4; neighbours 4 O at 1.49–1.61 Å
P ×4; neighbours 4 O at 1.50–1.62 Å
P ×4; neighbours 4 O at 1.50–1.60 Å
S ×4; neighbours 4 O at 1.44–1.52 Å
S ×4; neighbours 4 O at 1.45–1.48 Å
S ×4; neighbours 4 O at 1.46–1.48 Å
S ×4; neighbours 4 O at 1.46–1.49 Å
S ×4; neighbours 4 O at 1.44–1.49 Å
S ×4; neighbours 4 O at 1.45–1.50 Å
O ×4; neighbours 1 P at 1.49 Å, 1 Mg at 1.92 Å
O ×4; neighbours 1 P at 1.50 Å, 1 Mg at 2.00 Å, 1 Na at 2.30 Å
O ×4; neighbours 1 S at 1.44 Å, 1 Mg at 2.04 Å
O ×4; neighbours 1 P at 1.52 Å, 1 Mg at 1.97 Å, 1 Na at 2.23 Å
O ×4; neighbours 1 S at 1.47 Å, 1 Mg at 2.07 Å, 1 Na at 2.42 Å
O ×4; neighbours 1 P at 1.52 Å, 1 Mg at 1.95 Å, 1 Na at 2.30 Å
O ×4; neighbours 1 S at 1.46 Å, 1 Mg at 2.05 Å, 1 Na at 2.63 Å
O ×4; neighbours 1 S at 1.46 Å, 1 Mg at 2.12 Å, 1 Na at 2.51 Å
O ×4; neighbours 1 S at 1.46 Å, 1 Mg at 2.09 Å, 1 Na at 2.64 Å
O ×4; neighbours 1 S at 1.45 Å, 1 Mg at 2.05 Å
O ×4; neighbours 1 S at 1.47 Å, 1 Mg at 2.12 Å, 1 Na at 2.46 Å
O ×4; neighbours 1 S at 1.46 Å, 1 Mg at 2.04 Å
O ×4; neighbours 1 S at 1.44 Å, 1 Mg at 1.96 Å
O ×4; neighbours 1 P at 1.52 Å, 1 Mg at 1.98 Å, 1 Na at 2.46 Å
O ×4; neighbours 1 S at 1.46 Å, 1 Mg at 2.02 Å, 1 Na at 3.00 Å
O ×4; neighbours 1 S at 1.49 Å, 1 Ta at 2.06 Å
O ×4; neighbours 1 S at 1.50 Å, 1 Ta at 2.04 Å
O ×4; neighbours 1 P at 1.60 Å, 1 Ta at 1.93 Å, 1 Na at 2.88 Å
O ×4; neighbours 1 S at 1.47 Å, 1 Mg at 2.18 Å, 2 Na at 2.43 Å
O ×4; neighbours 1 S at 1.46 Å, 1 Mg at 2.32 Å, 2 Na at 2.33–2.54 Å
O ×4; neighbours 1 P at 1.50 Å, 1 Mg at 1.98 Å, 1 Na at 2.31 Å
O ×4; neighbours 1 S at 1.48 Å, 1 Mg at 2.29 Å, 3 Na at 2.46–2.61 Å
O ×4; neighbours 1 S at 1.48 Å, 1 Mg at 2.21 Å, 2 Na at 2.37–2.45 Å
O ×4; neighbours 1 S at 1.47 Å, 1 Mg at 2.10 Å, 2 Na at 2.53–2.62 Å
O ×4; neighbours 1 P at 1.50 Å, 1 Mg at 1.97 Å, 1 Na at 2.29 Å
O ×4; neighbours 1 S at 1.44 Å, 1 Mg at 2.07 Å, 1 Na at 2.71 Å
O ×4; neighbours 1 P at 1.50 Å, 1 Mg at 2.00 Å, 1 Na at 2.40 Å
O ×4; neighbours 1 S at 1.47 Å, 1 Mg at 2.12 Å, 2 Na at 2.39–2.66 Å
O ×4; neighbours 1 P at 1.53 Å, 1 Mg at 2.04 Å, 2 Na at 2.29–2.41 Å
O ×4; neighbours 1 S at 1.45 Å, 1 Mg at 2.08 Å, 1 Na at 2.44 Å
O ×4; neighbours 1 S at 1.48 Å, 1 Mg at 2.07 Å, 2 Na at 2.29–2.35 Å
O ×4; neighbours 1 S at 1.49 Å, 1 Mg at 2.12 Å, 2 Na at 2.33–2.43 Å
O ×4; neighbours 1 S at 1.48 Å, 1 Mg at 2.16 Å, 2 Na at 2.35–2.45 Å
O ×4; neighbours 1 P at 1.61 Å, 1 Ta at 1.89 Å
O ×4; neighbours 1 P at 1.62 Å, 1 Ta at 1.89 Å, 1 Na at 2.44 Å
O ×4; neighbours 1 S at 1.52 Å, 1 Ta at 1.97 Å
Volume 716.3 Å³ per formula unit, formation energy −2.364 eV/atom